Crystal structure (calculated, machine-learned potential, ±0.05 eV per atom)

### C8H3Cl3N2O2
Space group P-1 (No. 2), 36 atoms in the conventional cell
Cell: a = 6.253 Å, b = 9.000 Å, c = 9.355 Å, α = 109.80 °, β = 95.20 °, γ = 104.69 °
H ×2 at 0.5984 0.3752 0.4745; neighbours 1 O at 0.99 Å
H ×2 at 0.3449 0.0818 0.7856; neighbours 1 N at 1.01 Å
H ×2 at 0.4730 0.0951 0.6295; neighbours 1 N at 1.02 Å
C ×2 at 0.6851 0.1375 0.3892; neighbours 1 O at 1.25 Å, 1 N at 1.32 Å, 1 C at 1.50 Å
C ×2 at 0.0729 0.4954 0.7214; neighbours 2 C at 1.38–1.40 Å, 1 Cl at 1.71 Å
C ×2 at 0.1983 0.6015 0.6577; neighbours 1 O at 1.33 Å, 2 C at 1.40 Å
C ×2 at 0.1345 0.3109 0.1842; neighbours 3 C at 1.40–1.42 Å
C ×2 at 0.0076 0.2051 0.2465; neighbours 2 C at 1.40 Å, 1 Cl at 1.72 Å
C ×2 at 0.3028 0.2650 0.1015; neighbours 1 N at 1.16 Å, 1 C at 1.42 Å
C ×2 at 0.0930 0.4613 0.2003; neighbours 2 C at 1.38–1.40 Å, 1 Cl at 1.71 Å
C ×2 at 0.8354 0.2440 0.3227; neighbours 3 C at 1.40–1.50 Å
N ×2 at 0.4351 0.2248 0.0306; neighbours 1 C at 1.16 Å
N ×2 at 0.3745 0.0258 0.6793; neighbours 2 H at 1.01 Å, 1 C at 1.32 Å
Cl ×2 at 0.2520 0.5884 0.1239; neighbours 1 C at 1.71 Å
Cl ×2 at 0.0839 0.0304 0.2318; neighbours 1 C at 1.72 Å
Cl ×2 at 0.1309 0.3139 0.6983; neighbours 1 C at 1.71 Å
O ×2 at 0.3503 0.5498 0.5805; neighbours 1 H at 0.99 Å, 1 C at 1.33 Å
O ×2 at 0.6141 0.2068 0.5068; neighbours 1 C at 1.25 Å
Volume 235.0 Å³ per formula unit, formation energy -4.10 eV per formula unit